LPO4 (P2_1/c), L = La, Ce, Pr, Nd, Sm, Eu, Gd and Tb (computed, ±0.7 kcal/mol per atom)

compound  a (Å)  b (Å)  c (Å)  β (°)  volume per formula unit (Å³)  formation energy (kcal/mol)
LaPO4     6.477  7.061  8.249  126.5  75.8                          -472
CePO4     6.438  6.999  8.171  126.4  74.1                          -470
PrPO4     6.404  6.961  8.124  126.4  72.9                          -467
NdPO4     6.376  6.929  8.083  126.3  72.0                          -467
SmPO4     6.338  6.873  8.015  126.2  70.5                          -466
EuPO4     6.327  6.846  7.985  126.2  69.8                          -444
GdPO4     6.306  6.820  7.954  126.2  69.0                          -466
TbPO4     6.290  6.787  7.916  126.2  68.2                          -467


GBiO3 (Pnma), G = Sc, Cr, Fe and Co (±3 kJ/mol per atom)

| compound | a (Å) | b (Å) | c (Å) | volume per formula unit (Å³) | G–O distance (Å) | formation energy from the elements (kJ/mol) |
| --- | --- | --- | --- | --- | --- | --- |
| ScBiO3 | 5.862 | 7.999 | 5.513 | 64.6 | 2.11 | -1230 |
| CrBiO3 | 5.545 | 7.703 | 5.374 | 57.4 | 1.99 | -847 |
| FeBiO3 | 5.629 | 7.772 | 5.395 | 59.0 | 2.02 | -688 |
| CoBiO3 | 5.429 | 7.536 | 5.285 | 54.1 | 1.94 | -553 |